Relaxed crystal structure (computed, ±0.7 kcal/mol per atom)

### NaMg6CeO8
Space group P4/mmm (No. 123), 16 atoms in the conventional cell
Cell: a = 4.437 Å, c = 8.938 Å
Na ×1 at 0.5000 0.5000 0.5000
Ce ×1 at 0.5000 0.5000 0.0000
Mg ×1 at 0.0000 0.0000 0.0000
Mg ×1 at 0.0000 0.0000 0.5000
Mg ×4 at 0.0000 0.5000 0.7219
O ×2 at 0.5000 0.5000 0.7441
O ×2 at 0.0000 0.0000 0.7509
O ×2 at 0.0000 0.5000 0.0000
O ×2 at 0.0000 0.5000 0.5000
Volume 176.0 Å³ per formula unit, formation energy -1043 kcal/mol